Crystal structure (calculated, machine-learned potential, ±5 kJ/mol per atom)

### YRh7B4
Space group Pmm2 (No. 25), 12 atoms in the conventional cell
Cell: a = 2.898 Å, b = 9.433 Å, c = 5.458 Å
Y ×1 at 0.5000 0.0000 0.9999; neighbours 2 Y at 2.90 Å, 12 Rh at 3.08–3.14 Å, 6 B at 3.14 Å
B ×2 at 0.5000 0.3325 0.0007; neighbours 6 Rh at 2.13 Å, 1 Y at 3.14 Å
B ×2 at 0.5000 0.8334 0.4999; neighbours 6 Rh at 2.14 Å, 2 Y at 3.15 Å
Rh ×1 at 0.0000 0.5000 0.9953; neighbours 4 B at 2.14 Å, 10 Rh at 2.69–3.12 Å
Rh ×1 at 0.0000 0.0000 0.4985; neighbours 4 B at 2.14 Å, 6 Rh at 2.75–2.90 Å, 4 Y at 3.08 Å
Rh ×2 at 0.0000 0.2538 0.7466; neighbours 4 B at 2.14 Å, 8 Rh at 2.68–3.05 Å, 2 Y at 3.12 Å
Rh ×2 at 0.0000 0.7441 0.2552; neighbours 4 B at 2.13 Å, 8 Rh at 2.68–3.03 Å, 2 Y at 3.14 Å
Rh ×1 at 0.5000 0.5000 0.5018; neighbours 14 Rh at 2.90–3.12 Å
Volume 149.2 Å³ per formula unit, formation energy -381 kJ/mol